Relaxed crystal structure (calculated, from a machine-learned potential, ±5 kJ/mol per atom)

CsAgC2
Space group P4_2/mmc (No. 131), 8 atoms in the conventional cell
Cell: a = 5.293 Å, c = 8.329 Å
Cs ×2; neighbours 8 C at 3.42 Å, 6 Cs at 4.16–5.29 Å, 8 Ag at 4.28 Å
Ag ×2; neighbours 2 C at 2.03 Å, 8 Cs at 4.28 Å
C ×4; neighbours 1 C at 1.24 Å, 1 Ag at 2.03 Å, 4 Cs at 3.42 Å
Volume 116.7 Å³ per formula unit, formation energy 123 kJ/mol
Same arrangement of atoms: KCuC2